## Crystal structures (computed, ±0.05 eV/atom)

### Na2CaZr2HSi10O26
Space group Cc (No. 9), 168 atoms in the conventional cell
Cell: a = 10.313 Å, b = 15.529 Å, c = 18.557 Å, β = 105.41 °
Na ×4 at 0.3815 0.5546 0.8794; neighbours 4 O at 2.37–2.62 Å
Na ×4 at 0.1228 0.4047 0.0053; neighbours 3 O at 2.19–2.40 Å
Ca ×4 at 0.8929 0.6124 0.8896; neighbours 5 O at 2.16–2.45 Å
Zr ×4 at 0.1466 0.7561 0.8801; neighbours 5 O at 1.98–2.15 Å
Zr ×4 at 0.1191 0.7474 0.3825; neighbours 6 O at 1.99–2.16 Å
Si ×4 at 0.8203 0.7945 0.7718; neighbours 3 O at 1.60–1.64 Å
Si ×4 at 0.9387 0.2009 0.9974; neighbours 4 O at 1.60–1.64 Å
Si ×4 at 0.8854 0.2928 0.6289; neighbours 4 O at 1.60 Å
Si ×4 at 0.9277 0.1949 0.4891; neighbours 4 O at 1.60–1.64 Å
Si ×4 at 0.6800 0.3989 0.5131; neighbours 4 O at 1.60–1.64 Å
Si ×4 at 0.6723 0.5966 0.5091; neighbours 4 O at 1.60–1.63 Å
Si ×4 at 0.8242 0.2009 0.7664; neighbours 4 O at 1.61–1.66 Å
Si ×4 at 0.8765 0.7073 0.6299; neighbours 4 O at 1.60–1.61 Å
Si ×4 at 0.0770 0.6015 0.7490; neighbours 4 O at 1.60–1.63 Å
Si ×4 at 0.0783 0.6003 0.2504; neighbours 4 O at 1.59–1.65 Å
H ×4 at 0.9021 0.4448 0.9263; neighbours 1 O at 0.96 Å
O ×4 at 0.7521 0.3459 0.5873; neighbours 2 Si at 1.61 Å
O ×4 at 0.9980 0.7424 0.9397; neighbours 1 Si at 1.63 Å, 1 Zr at 2.13 Å, 1 Ca at 2.36 Å
O ×4 at 0.9416 0.2395 0.5697; neighbours 2 Si at 1.60–1.62 Å
O ×4 at 0.8245 0.7600 0.6909; neighbours 2 Si at 1.60 Å
O ×4 at 0.2409 0.6132 0.2615; neighbours 2 Si at 1.64 Å
O ×4 at 0.7185 0.4986 0.5250; neighbours 2 Si at 1.60 Å
O ×4 at 0.7524 0.2746 0.3152; neighbours 1 Si at 1.61 Å, 1 Zr at 2.13 Å, 1 Ca at 2.45 Å
O ×4 at 0.9326 0.7752 0.5806; neighbours 2 Si at 1.60 Å
O ×4 at 0.0381 0.3508 0.8166; neighbours 1 Si at 1.59 Å, 1 Zr at 1.99 Å
O ×4 at 0.7539 0.6539 0.5786; neighbours 2 Si at 1.60 Å
O ×4 at 0.0127 0.1046 0.5032; neighbours 2 Si at 1.63 Å
O ×4 at 0.8457 0.2268 0.6863; neighbours 2 Si at 1.61 Å
O ×4 at 0.9626 0.1750 0.8261; neighbours 1 Si at 1.61 Å, 1 Zr at 2.06 Å, 1 Na at 2.37 Å
O ×4 at 0.6966 0.3689 0.9318; neighbours 1 Si at 1.61 Å, 1 Zr at 2.00 Å
O ×4 at 0.2374 0.6098 0.7569; neighbours 2 Si at 1.63–1.66 Å, 1 Na at 2.51 Å
O ×4 at 0.2895 0.6829 0.9432; neighbours 1 Si at 1.62 Å, 1 Zr at 1.98 Å, 1 Na at 2.62 Å
O ×4 at 0.0166 0.1083 0.9996; neighbours 2 Si at 1.64 Å, 1 Na at 2.44 Å
O ×4 at 0.0218 0.2721 0.9657; neighbours 1 Si at 1.60 Å, 1 Zr at 2.07 Å, 1 Na at 2.34 Å
O ×4 at 0.9957 0.6419 0.6696; neighbours 2 Si at 1.61 Å
O ×4 at 0.7166 0.6401 0.9407; neighbours 1 Si at 1.61 Å, 1 Zr at 2.16 Å, 1 Ca at 2.30 Å
O ×4 at 0.0004 0.6406 0.1705; neighbours 2 Si at 1.61 Å
O ×4 at 0.9663 0.5092 0.4411; neighbours 1 H at 0.96 Å, 1 Ca at 2.16 Å, 1 Na at 2.19 Å
O ×4 at 0.0389 0.6497 0.8178; neighbours 1 Si at 1.62 Å, 1 Zr at 2.15 Å, 1 Ca at 2.33 Å
O ×4 at 0.7339 0.2699 0.7966; neighbours 1 Si at 1.61 Å, 1 Zr at 2.00 Å
O ×4 at 0.0446 0.5007 0.7506; neighbours 2 Si at 1.60 Å
O ×4 at 0.2735 0.6721 0.4499; neighbours 1 Si at 1.60 Å, 1 Zr at 2.10 Å, 1 Na at 2.40 Å
Volume 716.3 Å³ per formula unit, formation energy -3.009 eV/atom

### BC
Space group Cmc2_1 (No. 36), 8 atoms in the conventional cell
Cell: a = 2.132 Å, b = 5.129 Å, c = 4.647 Å
B ×4 at 0.5000 0.1401 0.4851; neighbours 4 C at 1.60–1.71 Å
C ×4 at 0.5000 0.1386 0.1399; neighbours 4 B at 1.60–1.71 Å
Volume 12.7 Å³ per formula unit, formation energy 0.361 eV/atom

### Er3Sc2Al3O12
Space group Ia-3d (No. 230), 160 atoms in the conventional cell
Cell: a = 12.258 Å
Er ×24 at 0.1250 0.0000 0.2500; neighbours 8 O at 2.34–2.42 Å
Sc ×16 at 0.0000 0.0000 0.0000; neighbours 6 O at 2.09 Å
Al ×24 at 0.8750 0.5000 0.7500; neighbours 4 O at 1.77 Å
O ×96 at 0.5930 0.6923 0.7811; neighbours 1 Al at 1.77 Å, 1 Sc at 2.09 Å, 2 Er at 2.34–2.42 Å
Volume 230.2 Å³ per formula unit, formation energy -3.835 eV/atom
Same arrangement of atoms: Ca3Mo2Si3O12, Na3Fe2Ge3O12, Zn3Fe2Si3O12, Na3Sc2V3O12

### SrCr2U2O22
Space group P-1 (No. 2), 54 atoms in the conventional cell
Cell: a = 8.999 Å, b = 9.872 Å, c = 10.898 Å, α = 109.94 °, β = 96.73 °, γ = 92.87 °
Sr ×2 at 0.7159 0.3396 0.2883; neighbours 8 O at 2.47–2.98 Å
U ×2 at 0.9547 0.6508 0.9657; neighbours 7 O at 1.79–2.58 Å
U ×2 at 0.5171 0.8482 0.5430; neighbours 7 O at 1.79–2.60 Å
Cr ×2 at 0.6711 0.5371 0.6352; neighbours 4 O at 1.63–1.69 Å
Cr ×2 at 0.7692 0.0017 0.9094; neighbours 4 O at 1.61–1.90 Å
O ×2 at 0.0959 0.6399 0.8544; neighbours 1 U at 1.84 Å, 1 Sr at 2.47 Å
O ×2 at 0.8154 0.6900 0.0746; neighbours 1 U at 1.79 Å
O ×2 at 0.3416 0.8526 0.6142; neighbours 1 U at 1.84 Å, 1 Sr at 2.53 Å
O ×2 at 0.6953 0.8143 0.4860; neighbours 1 U at 1.79 Å
O ×2 at 0.9025 0.4250 0.9069; neighbours 2 U at 2.11–2.13 Å
O ×2 at 0.4319 0.9222 0.3892; neighbours 2 U at 2.13 Å
O ×2 at 0.8759 0.8911 0.9464; neighbours 1 Cr at 1.61 Å, 1 U at 2.58 Å
O ×2 at 0.6394 0.9207 0.7877; neighbours 1 Cr at 1.61 Å, 1 U at 2.60 Å
O ×2 at 0.6924 0.0923 0.0698; neighbours 1 O at 1.32 Å, 1 Cr at 1.90 Å, 1 Sr at 2.75 Å
O ×2 at 0.8667 0.1295 0.8857; neighbours 1 Cr at 1.61 Å, 1 U at 2.56 Å
O ×2 at 0.7790 0.6126 0.7773; neighbours 1 Cr at 1.64 Å, 1 U at 2.35 Å
O ×2 at 0.5948 0.3785 0.6250; neighbours 1 Cr at 1.64 Å, 1 U at 2.43 Å
O ×2 at 0.5336 0.6454 0.6284; neighbours 1 Cr at 1.69 Å, 1 U at 2.48 Å, 1 Sr at 2.51 Å
O ×2 at 0.7686 0.5186 0.5147; neighbours 1 Cr at 1.63 Å, 1 Sr at 2.47 Å
O ×2 at 0.5849 0.1720 0.0493; neighbours 1 O at 1.32 Å, 1 Sr at 2.66 Å
O ×2 at 0.5648 0.4879 0.1527; neighbours 1 O at 1.29 Å, 1 Sr at 2.72 Å
O ×2 at 0.4157 0.3733 0.8108; neighbours 2 O at 1.24–1.29 Å
O ×2 at 0.5087 0.3146 0.8646; neighbours 1 O at 1.24 Å
O ×2 at 0.0273 0.9403 0.6568; neighbours 1 O at 1.21 Å
O ×2 at 0.9691 0.2238 0.6398; neighbours 1 O at 1.21 Å
O ×2 at 0.0015 0.3349 0.6216; neighbours 1 O at 1.21 Å
O ×2 at 0.9729 0.1681 0.3158; neighbours 1 O at 1.21 Å, 1 Sr at 2.98 Å
Volume 449.8 Å³ per formula unit, formation energy -1.540 eV/atom